Crystal structures (calculated, ±0.7 kcal/mol per atom)

Sb5O7F
Space group P-1 (No. 2), 26 atoms in the conventional cell
Cell: a = 4.087 Å, b = 10.195 Å, c = 11.578 Å, α = 69.28 °, β = 89.79 °, γ = 79.71 °
Sb ×2 at 0.5749 0.8837 0.4217
Sb ×2 at 0.1498 0.7122 0.6592
Sb ×2 at 0.8184 0.3405 0.9676
Sb ×2 at 0.6100 0.8589 0.1354
Sb ×2 at 0.2095 0.5644 0.3385
O ×2 at 0.0927 0.8385 0.4750
O ×2 at 0.6401 0.7285 0.5878
O ×2 at 0.7440 0.5052 0.7996
O ×2 at 0.6352 0.7619 0.3214
O ×2 at 0.3455 0.2982 0.9298
O ×2 at 0.2271 0.5307 0.6341
O ×2 at 0.1226 0.7647 0.1657
F ×2 at 0.0655 0.8796 0.9287
Volume 221.5 Å³ per formula unit, formation energy -442 kcal/mol

SbOF
Space group Pbca (No. 61), 48 atoms in the conventional cell
Cell: a = 5.509 Å, b = 12.230 Å, c = 11.634 Å
Sb ×8 at 0.1872 0.7917 0.6445
Sb ×8 at 0.2836 0.5092 0.3852
O ×8 at 0.4290 0.4152 0.5478
O ×8 at 0.6266 0.3758 0.7380
F ×8 at 0.9968 0.8102 0.9486
F ×8 at 0.0027 0.9092 0.3023
Volume 49.0 Å³ per formula unit, formation energy -133 kcal/mol

---

Crystal structures (±0.03 eV per atom)

### Sb2OF8
Space group P2/c (No. 13), 44 atoms in the conventional cell
Cell: a = 8.056 Å, b = 5.047 Å, c = 15.929 Å, β = 105.27 °
Sb ×4 at 0.5841 0.7446 0.3733; neighbours 5 F at 1.84–2.05 Å, 1 O at 1.96 Å
Sb ×4 at 0.9798 0.0627 0.3436; neighbours 1 O at 1.81 Å, 5 F at 1.82–2.09 Å
O ×4 at 0.8048 0.9157 0.3796; neighbours 2 Sb at 1.81–1.96 Å
F ×2 at 0.5000 0.8957 0.2500; neighbours 2 Sb at 2.05 Å
F ×4 at 0.5094 0.0631 0.4074; neighbours 1 Sb at 1.85 Å
F ×4 at 0.6700 0.6073 0.4834; neighbours 1 Sb at 1.84 Å
F ×4 at 0.6572 0.4588 0.3183; neighbours 1 Sb at 1.86 Å
F ×4 at 0.6357 0.6056 0.1484; neighbours 1 Sb at 1.85 Å
F ×4 at 0.8483 0.1902 0.2258; neighbours 2 Sb at 2.00–2.09 Å
F ×4 at 0.0007 0.4006 0.3869; neighbours 1 Sb at 1.83 Å
F ×4 at 0.8362 0.9163 0.0782; neighbours 1 Sb at 1.82 Å
F ×2 at 0.0000 0.7897 0.2500; neighbours 2 Sb at 2.07 Å
Volume 156.2 Å³ per formula unit, formation energy −23.81 eV per formula unit

### SbOF
Space group Pna2_1 (No. 33), 12 atoms in the conventional cell
Cell: a = 6.028 Å, b = 8.186 Å, c = 4.188 Å
Sb ×4 at 0.6869 0.5872 0.6247; neighbours 1 F at 1.95 Å, 2 O at 1.97 Å
O ×4 at 0.5368 0.3893 0.7855; neighbours 2 Sb at 1.97 Å
F ×4 at 0.6382 0.9498 0.8402; neighbours 1 Sb at 1.95 Å
Volume 51.7 Å³ per formula unit, formation energy −5.52 eV per formula unit

### SbOF6
Space group Ia-3 (No. 206), 64 atoms in the conventional cell
Cell: a = 9.406 Å
Sb ×8 at 0.2500 0.7500 0.7500; neighbours 6 F at 1.88 Å
O ×8 at 0.0000 0.5000 0.0000
F ×48 at 0.1302 0.8146 0.8968; neighbours 1 Sb at 1.88 Å
Volume 104.0 Å³ per formula unit, formation energy −11.73 eV per formula unit

### Sb5O7F
Space group C2/c (No. 15), 104 atoms in the conventional cell
Cell: a = 24.165 Å, b = 15.858 Å, c = 5.306 Å, β = 100.66 °
Sb ×8 at 0.6910 0.4405 0.1970; neighbours 3 O at 1.97–2.07 Å
Sb ×8 at 0.8182 0.4054 0.7702; neighbours 2 O at 2.00–2.02 Å, 1 F at 2.02 Å
Sb ×8 at 0.0646 0.0734 0.1155; neighbours 3 O at 1.95–1.98 Å
Sb ×8 at 0.0646 0.5809 0.5045; neighbours 3 O at 1.96 Å
Sb ×8 at 0.7924 0.7584 0.7717; neighbours 4 O at 1.99–2.18 Å
O ×8 at 0.7499 0.3290 0.0464; neighbours 2 Sb at 1.99–2.12 Å
O ×8 at 0.7677 0.3185 0.5738; neighbours 3 Sb at 2.00–2.18 Å
O ×8 at 0.8532 0.4074 0.4531; neighbours 2 Sb at 1.97–2.02 Å
O ×8 at 0.6448 0.4506 0.7194; neighbours 2 Sb at 1.95–2.07 Å
O ×8 at 0.5483 0.4616 0.9512; neighbours 2 Sb at 1.97 Å
O ×8 at 0.9386 0.4692 0.8390; neighbours 2 Sb at 1.96 Å
O ×8 at 0.7383 0.4888 0.5164; neighbours 2 Sb at 1.97–2.01 Å
F ×8 at 0.8676 0.6933 0.4048; neighbours 1 Sb at 2.02 Å
Volume 249.8 Å³ per formula unit, formation energy −19.72 eV per formula unit